Relaxed crystal structures (computed, ±1.2 kcal/mol per atom)

### KGd2Cl7
Space group P2_1/c (No. 14), 40 atoms in the conventional cell
Cell: a = 6.906 Å, b = 12.660 Å, c = 12.529 Å, β = 91.72 °
K ×4 at 0.3003 0.7811 0.0367
Gd ×4 at 0.2884 0.4599 0.2392
Gd ×4 at 0.2079 0.1569 0.2435
Cl ×4 at 0.4099 0.0148 0.1266
Cl ×4 at 0.2430 0.3110 0.3992
Cl ×4 at 0.0120 0.3257 0.1619
Cl ×4 at 0.4636 0.0678 0.3849
Cl ×4 at 0.9252 0.0643 0.1183
Cl ×4 at 0.5022 0.2870 0.1799
Cl ×4 at 0.9457 0.0895 0.3829
Volume 273.7 Å³ per formula unit, formation energy -593 kcal/mol

### Tl18Pb2Hf7S25
Space group Pa-3 (No. 205), 208 atoms in the conventional cell
Cell: a = 17.351 Å
Hf ×24 at 0.6487 0.0153 0.6609
Hf ×4 at 0.5000 0.5000 0.0000
Tl ×24 at 0.6758 0.3126 0.9860
Tl ×24 at 0.6525 0.1707 0.8260
Tl ×24 at 0.5148 0.1657 0.9780
Pb ×8 at 0.8202 0.1798 0.6798
S ×24 at 0.6431 0.0124 0.8026
S ×24 at 0.4986 0.0097 0.6461
S ×24 at 0.7921 0.0274 0.6567
S ×24 at 0.8397 0.1500 0.8664
S ×4 at 0.0000 0.0000 0.5000
Volume 1305.9 Å³ per formula unit, formation energy -1169 kcal/mol

### CsHS2O6F2
Space group Cc (No. 9), 48 atoms in the conventional cell
Cell: a = 13.302 Å, b = 7.564 Å, c = 9.303 Å, β = 128.80 °
Cs ×4 at 0.5005 0.6125 0.2505
H ×4 at 0.2546 0.7417 0.4853
S ×4 at 0.1671 0.6470 0.2113
S ×4 at 0.3276 0.1496 0.2844
O ×4 at 0.0734 0.7820 0.1431
O ×4 at 0.4227 0.2856 0.3567
O ×4 at 0.2143 0.6035 0.1155
O ×4 at 0.2813 0.1129 0.3843
O ×4 at 0.2774 0.6658 0.4143
O ×4 at 0.2266 0.1566 0.0850
F ×4 at 0.6023 0.9762 0.2111
F ×4 at 0.4024 0.9757 0.3081
Volume 182.4 Å³ per formula unit, formation energy -490 kcal/mol